Crystal structures (computed, ±1.2 kcal/mol per atom)

### Na5Sc2Ga2P5SO24
Space group P1 (No. 1), 117 atoms in the conventional cell
Cell: a = 8.696 Å, b = 8.708 Å, c = 21.665 Å, α = 89.93 °, β = 89.95 °, γ = 60.11 °
Na: neighbours 6 to 9 O at 2.27–3.02 Å
Sc: neighbours 6 O at 1.99–2.22 Å
Ga: neighbours 6 O at 1.87–2.29 Å
P: neighbours 4 O at 1.51–1.56 Å
S: neighbours 4 O at 1.45–1.49 Å
O: neighbours 0 to 1 S at 1.45–1.49 Å, 0 to 1 Ga at 1.87–2.29 Å, 0 to 1 P at 1.51–1.56 Å, 0 to 3 Na at 2.27–3.02 Å, 0 to 1 Sc at 1.99–2.22 Å
Volume 474.1 Å³ per formula unit, formation energy −2383 kcal/mol

### MgSi2
Space group Pm (No. 6), 12 atoms in the conventional cell
Cell: a = 7.112 Å, b = 3.665 Å, c = 8.754 Å, β = 100.94 °
Mg ×1 at 0.9833 0.0000 0.9036; neighbours 6 Si at 2.64–2.96 Å, 3 Mg at 3.08–3.23 Å
Mg ×1 at 0.7258 0.0000 0.5570; neighbours 4 Si at 2.83–2.85 Å, 3 Mg at 3.09–3.23 Å
Mg ×1 at 0.0300 0.5000 0.4551; neighbours 7 Si at 2.56–3.06 Å, 2 Mg at 3.09 Å
Mg ×1 at 0.3364 0.5000 0.9839; neighbours 5 Si at 2.76–3.10 Å, 2 Mg at 3.08 Å
Si ×1 at 0.6846 0.5000 0.7953; neighbours 3 Si at 2.40 Å, 4 Mg at 2.83 Å
Si ×1 at 0.3625 0.5000 0.3416; neighbours 4 Si at 2.38–2.45 Å, 2 Mg at 2.73–3.10 Å
Si ×1 at 0.1886 0.0000 0.6821; neighbours 2 Si at 2.39 Å, 3 Mg at 2.64–2.78 Å
Si ×1 at 0.8281 0.0000 0.1944; neighbours 4 Si at 2.36–2.49 Å, 3 Mg at 2.96–3.06 Å
Si ×1 at 0.6847 0.5000 0.3029; neighbours 3 Si at 2.38 Å, 3 Mg at 2.56–2.85 Å
Si ×1 at 0.3785 0.5000 0.6232; neighbours 4 Si at 2.39–2.45 Å, 1 Mg at 2.63 Å
Si ×1 at 0.1814 0.0000 0.2083; neighbours 3 Si at 2.41–2.49 Å, 3 Mg at 2.77–3.04 Å
Si ×1 at 0.6161 0.0000 0.9525; neighbours 3 Si at 2.36–2.40 Å, 3 Mg at 2.73–2.76 Å
Volume 56.0 Å³ per formula unit, formation energy 10 kcal/mol

### Na3Ga2P3O12
Space group Cc (No. 9), 80 atoms in the conventional cell
Cell: a = 14.911 Å, b = 8.606 Å, c = 8.630 Å, β = 124.79 °
Na ×4 at 0.7463 0.2777 0.9991; neighbours 6 O at 2.27–2.58 Å
Na ×4 at 0.5042 0.1112 0.7534; neighbours 8 O at 2.35–2.74 Å
Na ×4 at 0.8167 0.9360 0.2442; neighbours 9 O at 2.33–3.04 Å
Ga ×4 at 0.6025 0.2561 0.5558; neighbours 6 O at 1.88–2.06 Å
Ga ×4 at 0.8981 0.7486 0.9394; neighbours 6 O at 1.90–2.04 Å
P ×4 at 0.9990 0.9572 0.7394; neighbours 4 O at 1.51–1.55 Å
P ×4 at 0.8569 0.3950 0.7572; neighbours 4 O at 1.52 Å
P ×4 at 0.6469 0.8913 0.7450; neighbours 4 O at 1.53–1.55 Å
O ×4 at 0.6549 0.0701 0.7373; neighbours 1 P at 1.55 Å, 1 Ga at 2.06 Å, 3 Na at 2.36–2.58 Å
O ×4 at 0.8515 0.5718 0.7640; neighbours 1 P at 1.53 Å, 1 Ga at 1.97 Å, 2 Na at 2.30–2.35 Å
O ×4 at 0.9273 0.0499 0.5565; neighbours 1 P at 1.53 Å, 1 Ga at 1.93 Å, 2 Na at 2.42–2.90 Å
O ×4 at 0.5596 0.5626 0.9093; neighbours 1 P at 1.51 Å, 1 Ga at 1.88 Å, 1 Na at 3.04 Å
O ×4 at 0.7576 0.3168 0.7326; neighbours 1 P at 1.53 Å, 1 Ga at 1.98 Å, 2 Na at 2.33–2.42 Å
O ×4 at 0.7458 0.8201 0.7615; neighbours 1 P at 1.53 Å, 1 Ga at 1.98 Å, 2 Na at 2.39–2.42 Å
O ×4 at 0.8678 0.3601 0.5958; neighbours 1 P at 1.52 Å, 1 Ga at 1.90 Å, 1 Na at 2.74 Å
O ×4 at 0.6435 0.8648 0.9170; neighbours 1 P at 1.53 Å, 1 Ga at 1.93 Å, 2 Na at 2.59–2.73 Å
O ×4 at 0.9561 0.3300 0.9424; neighbours 1 P at 1.54 Å, 1 Ga at 1.96 Å, 2 Na at 2.40–2.90 Å
O ×4 at 0.5456 0.8290 0.5632; neighbours 1 P at 1.53 Å, 1 Ga at 1.93 Å, 1 Na at 2.43 Å
O ×4 at 0.5820 0.3525 0.7396; neighbours 1 P at 1.53 Å, 1 Ga at 1.96 Å, 2 Na at 2.27–2.41 Å
O ×4 at 0.9176 0.8514 0.7471; neighbours 1 P at 1.55 Å, 1 Ga at 2.04 Å, 3 Na at 2.36–2.47 Å
Volume 227.4 Å³ per formula unit, formation energy −1157 kcal/mol

### Ag10Ba9U4S24
Space group I4cm (No. 108), 188 atoms in the conventional cell
Cell: a = 13.920 Å, c = 23.773 Å
Ba ×16 at 0.7725 0.0490 0.4028; neighbours 8 S at 3.09–3.28 Å
Ba ×16 at 0.9520 0.2300 0.0940; neighbours 8 S at 3.20–3.29 Å
Ba ×4 at 0.0000 0.0000 0.2526; neighbours 10 S at 3.34–3.46 Å
U ×8 at 0.2540 0.2460 0.2530; neighbours 6 S at 2.56–2.76 Å
U ×4 at 0.0000 0.5000 0.4904; neighbours 6 S at 2.59–2.64 Å
U ×4 at 0.5000 0.5000 0.0002; neighbours 6 S at 2.54–2.62 Å
Ag ×16 at 0.7101 0.0005 0.2503; neighbours 4 S at 2.53–2.67 Å
Ag ×8 at 0.8234 0.6766 0.0017; neighbours 4 S at 2.53–2.60 Å
Ag ×8 at 0.8157 0.6843 0.1318; neighbours 3 S at 2.38–2.44 Å
Ag ×4 at 0.0000 0.5000 0.3396; neighbours 4 S at 2.60–2.72 Å
Ag ×4 at 0.0000 0.5000 0.1791; neighbours 4 S at 2.53–2.90 Å
S ×16 at 0.8169 0.1144 0.1850; neighbours 2 Ag at 2.44–2.67 Å, 1 U at 2.68 Å, 3 Ba at 3.20–3.41 Å
S ×16 at 0.3970 0.6573 0.0002; neighbours 1 Ag at 2.53 Å, 1 U at 2.62 Å, 4 Ba at 3.23–3.28 Å
S ×16 at 0.8896 0.1885 0.3152; neighbours 1 U at 2.56 Å, 1 Ag at 2.60 Å, 3 Ba at 3.09–3.39 Å
S ×8 at 0.4046 0.0954 0.4153; neighbours 1 U at 2.59 Å, 2 Ag at 2.60 Å, 2 Ba at 3.19 Å
S ×8 at 0.3724 0.1276 0.1909; neighbours 3 Ag at 2.53–2.55 Å, 1 U at 2.76 Å, 2 Ba at 3.23 Å
S ×8 at 0.9177 0.5823 0.0778; neighbours 3 Ag at 2.38–2.90 Å, 1 U at 2.64 Å, 2 Ba at 3.20 Å
S ×8 at 0.8675 0.6325 0.4961; neighbours 1 U at 2.61 Å, 4 Ba at 3.17–3.23 Å
S ×8 at 0.8675 0.6325 0.3077; neighbours 3 Ag at 2.53–2.72 Å, 1 U at 2.72 Å, 2 Ba at 3.20 Å
S ×4 at 0.0000 0.0000 0.3932; neighbours 1 U at 2.54 Å, 5 Ba at 3.25–3.34 Å
S ×4 at 0.0000 0.0000 0.1069; neighbours 1 U at 2.54 Å, 5 Ba at 3.28–3.46 Å
Volume 1151.6 Å³ per formula unit, formation energy −1656 kcal/mol

### NaCSCl3O4
Space group P2_1/c (No. 14), 40 atoms in the conventional cell
Cell: a = 12.119 Å, b = 5.886 Å, c = 10.489 Å, β = 111.23 °
Na ×4 at 0.4091 0.5951 0.3208; neighbours 6 O at 2.26–2.64 Å, 1 Cl at 3.14 Å
C ×4 at 0.1883 0.1267 0.4660; neighbours 3 Cl at 1.76 Å, 1 S at 1.85 Å
S ×4 at 0.3445 0.0858 0.4836; neighbours 3 O at 1.44 Å, 1 C at 1.85 Å
Cl ×4 at 0.9040 0.5447 0.1993; neighbours 1 C at 1.76 Å
Cl ×4 at 0.1652 0.4152 0.4932; neighbours 1 C at 1.76 Å
Cl ×4 at 0.8410 0.0431 0.4104; neighbours 1 C at 1.77 Å, 1 Na at 3.14 Å
O ×4 at 0.3470 0.8538 0.4398; neighbours 1 S at 1.44 Å, 1 Na at 2.26 Å
O ×4 at 0.4109 0.3774 0.1280; neighbours 1 S at 1.45 Å, 2 Na at 2.40–2.64 Å
O ×4 at 0.4045 0.8895 0.1512; neighbours 2 Na at 2.47 Å
O ×4 at 0.3651 0.2551 0.3957; neighbours 1 S at 1.44 Å, 1 Na at 2.28 Å
Volume 174.3 Å³ per formula unit, formation energy −170 kcal/mol

### KIrN2
Space group Pbca (No. 61), 64 atoms in the conventional cell
Cell: a = 5.545 Å, b = 11.223 Å, c = 16.729 Å
K ×8 at 0.7412 0.0086 0.4370; neighbours 7 N at 2.76–3.29 Å
K ×8 at 0.8563 0.2632 0.3123; neighbours 8 N at 2.81–3.30 Å
Ir ×8 at 0.2436 0.0107 0.3112; neighbours 4 N at 1.88–1.92 Å
Ir ×8 at 0.3499 0.2644 0.4348; neighbours 4 N at 1.87–1.91 Å
N ×8 at 0.6704 0.2666 0.4703; neighbours 2 Ir at 1.87–1.91 Å, 3 K at 2.82–2.97 Å
N ×8 at 0.2106 0.4126 0.4019; neighbours 2 Ir at 1.89–1.91 Å, 4 K at 2.79–3.28 Å
N ×8 at 0.3290 0.1659 0.3422; neighbours 2 Ir at 1.88–1.91 Å, 4 K at 2.81–3.29 Å
N ×8 at 0.0847 0.4735 0.2160; neighbours 2 Ir at 1.90–1.92 Å, 4 K at 2.76–3.30 Å
Volume 65.1 Å³ per formula unit, formation energy 50 kcal/mol

### P3N5
Space group C2/c (No. 15), 32 atoms in the conventional cell
Cell: a = 8.104 Å, b = 5.834 Å, c = 9.145 Å, β = 115.87 °
P ×4 at 0.0000 0.5189 0.7500; neighbours 4 N at 1.56–1.66 Å
P ×8 at 0.8651 0.2037 0.4441; neighbours 4 N at 1.54–1.70 Å, 1 P at 2.55 Å
N ×8 at 0.6444 0.1435 0.4010; neighbours 3 P at 1.66–1.70 Å
N ×8 at 0.8658 0.6398 0.8062; neighbours 2 P at 1.56 Å
N ×4 at 0.0000 0.0000 0.5000; neighbours 2 P at 1.54 Å
Volume 97.3 Å³ per formula unit, formation energy −59 kcal/mol

### Sc2H10S3O17
Space group P-1 (No. 2), 64 atoms in the conventional cell
Cell: a = 7.622 Å, b = 9.547 Å, c = 10.975 Å, α = 84.18 °, β = 86.52 °, γ = 72.83 °
Sc ×2 at 0.4738 0.7025 0.7820; neighbours 7 O at 2.02–2.17 Å
Sc ×1 at 0.5000 0.0000 0.5000; neighbours 6 O at 2.05–2.13 Å
Sc ×1 at 0.0000 0.5000 0.5000; neighbours 6 O at 2.04–2.11 Å
H ×2 at 0.3713 0.6621 0.0288; neighbours 1 O at 0.97 Å
H ×2 at 0.5216 0.7408 0.0238; neighbours 1 O at 0.98 Å
H ×2 at 0.1022 0.4944 0.8444; neighbours 1 O at 0.99 Å
H ×2 at 0.2231 0.8635 0.1982; neighbours 1 O at 0.98 Å
H ×2 at 0.9882 0.9685 0.9895; neighbours 1 H at 0.74 Å
H ×2 at 0.8588 0.9253 0.2659
H ×2 at 0.9653 0.8970 0.6519; neighbours 1 S at 1.33 Å
H ×2 at 0.8658 0.9713 0.2079
H ×2 at 0.6247 0.6431 0.5024; neighbours 1 O at 0.98 Å
H ×2 at 0.6684 0.5255 0.3995; neighbours 1 O at 1.00 Å
S ×2 at 0.0381 0.1655 0.4508; neighbours 1 H at 1.33 Å, 3 O at 1.42–1.48 Å
S ×2 at 0.5579 0.0418 0.7915; neighbours 4 O at 1.42–1.56 Å
S ×2 at 0.8834 0.4216 0.7913; neighbours 4 O at 1.44–1.54 Å
O ×2 at 0.2208 0.0945 0.5013; neighbours 1 S at 1.47 Å, 1 Sc at 2.05 Å
O ×2 at 0.0295 0.3187 0.4073; neighbours 1 S at 1.48 Å, 1 Sc at 2.04 Å
O ×2 at 0.8907 0.1523 0.5327; neighbours 1 S at 1.42 Å
O ×2 at 0.5963 0.4683 0.2833; neighbours 1 O at 1.47 Å, 1 Sc at 2.06 Å
O ×2 at 0.7625 0.0380 0.7988; neighbours 1 H at 0.98 Å, 1 S at 1.56 Å
O ×2 at 0.5671 0.8875 0.8187; neighbours 1 S at 1.45 Å, 1 Sc at 2.17 Å
O ×2 at 0.5028 0.7957 0.5982; neighbours 2 Sc at 2.13–2.15 Å
O ×2 at 0.4471 0.1383 0.8755; neighbours 1 S at 1.42 Å
O ×2 at 0.8085 0.3081 0.8471; neighbours 1 S at 1.44 Å
O ×2 at 0.0378 0.4219 0.8759; neighbours 1 H at 0.99 Å, 1 S at 1.54 Å
O ×2 at 0.7540 0.5683 0.7856; neighbours 1 S at 1.45 Å, 1 Sc at 2.14 Å
O ×2 at 0.9690 0.3890 0.6705; neighbours 1 S at 1.46 Å, 1 Sc at 2.09 Å
O ×2 at 0.4760 0.6757 0.9794; neighbours 2 H at 0.97 Å, 1 Sc at 2.16 Å
O ×2 at 0.2606 0.5993 0.8070; neighbours 2 O at 1.47 Å, 1 Sc at 2.13 Å
O ×2 at 0.1987 0.7581 0.7688; neighbours 1 O at 1.47 Å, 1 Sc at 2.02 Å
O ×2 at 0.4933 0.9086 0.3360; neighbours 1 S at 1.47 Å, 1 Sc at 2.09 Å
O ×2 at 0.7157 0.5579 0.4716; neighbours 2 H at 0.98–1.00 Å, 1 Sc at 2.11 Å
Volume 379.3 Å³ per formula unit, formation energy −1013 kcal/mol